Crystal structures (calculated, machine-learned potential, ±5 kJ/mol per atom)

### Rb3AuF6
Space group P-1 (No. 2), 10 atoms in the conventional cell
Cell: a = 7.076 Å, b = 7.092 Å, c = 7.188 Å, α = 74.08 °, β = 73.70 °, γ = 89.52 °
Rb ×1 at 0.0000 0.5000 0.0000; neighbours 6 F at 2.64–3.23 Å
Rb ×1 at 0.5000 0.0000 0.0000; neighbours 6 F at 2.64–3.19 Å
Rb ×1 at 0.0000 0.0000 0.5000; neighbours 6 F at 2.67–2.89 Å
Au ×1 at 0.0000 0.0000 0.0000; neighbours 4 F at 1.93 Å
F ×2 at 0.9335 0.2125 0.8000; neighbours 1 Au at 1.93 Å, 3 Rb at 2.89–3.19 Å
F ×2 at 0.2119 0.2131 0.1321; neighbours 3 Rb at 2.64–2.67 Å
F ×2 at 0.2147 0.9372 0.7970; neighbours 1 Au at 1.93 Å, 3 Rb at 2.89–3.23 Å
Volume 332.0 Å³ per formula unit, formation energy -2045 kJ/mol

### SmPtGa
Space group Pnma (No. 62), 12 atoms in the conventional cell
Cell: a = 6.993 Å, b = 4.418 Å, c = 7.640 Å
Sm ×4 at 0.4838 0.2500 0.6964; neighbours 6 Pt at 2.92–3.48 Å, 6 Ga at 3.09–3.25 Å, 6 Sm at 3.59–4.42 Å
Ga ×4 at 0.8311 0.2500 0.4243; neighbours 4 Pt at 2.60–2.71 Å, 6 Sm at 3.09–3.25 Å
Pt ×4 at 0.7183 0.2500 0.0988; neighbours 4 Ga at 2.60–2.71 Å, 6 Sm at 2.92–3.48 Å
Volume 59.0 Å³ per formula unit, formation energy -327 kJ/mol

### K2LiAuCl6
Space group Fm-3m (No. 225), 40 atoms in the conventional cell
Cell: a = 9.863 Å
K ×8 at 0.2500 0.2500 0.2500; neighbours 12 Cl at 3.49 Å
Li ×4 at 0.5000 0.5000 0.0000; neighbours 6 Cl at 2.48 Å
Au ×4 at 0.5000 0.0000 0.0000; neighbours 6 Cl at 2.45 Å
Cl ×24 at 0.2487 0.5000 0.0000; neighbours 1 Au at 2.45 Å, 1 Li at 2.48 Å, 4 K at 3.49 Å
Volume 239.9 Å³ per formula unit, formation energy -1286 kJ/mol
Same arrangement of atoms: Rb2HgYI6, Rb2NaCeCl6, Ba2MgMoO6, Sr2CeTiO6

### K9Fe2Se7
Space group P2_13 (No. 198), 72 atoms in the conventional cell
Cell: a = 13.010 Å
K ×12 at 0.8321 0.0017 0.3017; neighbours 6 Se at 3.15–4.22 Å
K ×12 at 0.1787 0.0410 0.7946; neighbours 6 Se at 3.36–3.91 Å
K ×4 at 0.4194 0.4194 0.4194; neighbours 6 Se at 3.25–4.09 Å
K ×4 at 0.2416 0.2416 0.2416; neighbours 6 Se at 3.28–3.45 Å
K ×4 at 0.0565 0.0565 0.0565; neighbours 6 Se at 3.28–3.48 Å
Fe ×4 at 0.5710 0.5710 0.5710; neighbours 3 Se at 2.36 Å
Fe ×4 at 0.8983 0.8983 0.8983; neighbours 4 Se at 2.41–2.48 Å
Se ×12 at 0.9143 0.0700 0.8300; neighbours 1 Fe at 2.41 Å, 8 K at 3.22–4.22 Å
Se ×12 at 0.0748 0.0642 0.3078; neighbours 1 Fe at 2.36 Å, 8 K at 3.26–4.09 Å
Se ×4 at 0.7883 0.7883 0.7883; neighbours 1 Fe at 2.48 Å, 6 K at 3.15–3.42 Å
Volume 550.5 Å³ per formula unit, formation energy -2014 kJ/mol
Same arrangement of atoms: Cs9Fe2S7, Rb9Fe2Se7, Cs9Fe2Se7, Rb9Fe2S7

### Mn7Fe3O20
Space group C2/m (No. 12), 120 atoms in the conventional cell
Cell: a = 9.765 Å, b = 5.675 Å, c = 23.225 Å, β = 98.25 °
Mn ×4 at 0.7008 0.0000 0.5998; neighbours 6 O at 1.90 Å
Mn ×8 at 0.4507 0.7502 0.5997; neighbours 6 O at 1.90 Å
Mn ×8 at 0.6486 0.7504 0.2010; neighbours 6 O at 1.90 Å
Mn ×4 at 0.7500 0.7500 0.0000; neighbours 6 O at 1.90 Å
Mn ×4 at 0.8007 0.5000 0.8995; neighbours 6 O at 1.90 Å
Fe ×4 at 0.5977 0.5000 0.3006; neighbours 6 O at 1.88 Å
Fe ×2 at 0.5000 0.0000 0.5000; neighbours 6 O at 1.88 Å
Fe ×4 at 0.8986 0.0000 0.2012; neighbours 6 O at 1.88 Å
Fe ×2 at 0.5000 0.0000 0.0000; neighbours 6 O at 1.89 Å
O ×8 at 0.3092 0.7226 0.6475; neighbours 1 Fe at 1.89 Å, 2 Mn at 1.90 Å
O ×4 at 0.6468 0.5000 0.4425; neighbours 3 Mn at 1.90 Å
O ×4 at 0.5480 0.0000 0.6420; neighbours 3 Mn at 1.90 Å
O ×8 at 0.5923 0.2225 0.5519; neighbours 1 Fe at 1.88 Å, 2 Mn at 1.90 Å
O ×4 at 0.3687 0.0000 0.5521; neighbours 1 Fe at 1.89 Å, 2 Mn at 1.90 Å
O ×4 at 0.5329 0.5000 0.6474; neighbours 1 Fe at 1.88 Å, 2 Mn at 1.91 Å
O ×8 at 0.0054 0.7785 0.2484; neighbours 2 Fe at 1.88 Å, 1 Mn at 1.91 Å
O ×4 at 0.5499 0.5000 0.1590; neighbours 1 Fe at 1.89 Å, 2 Mn at 1.91 Å
O ×4 at 0.0670 0.5000 0.1534; neighbours 3 Mn at 1.90 Å
O ×8 at 0.7915 0.7773 0.1538; neighbours 1 Fe at 1.89 Å, 2 Mn at 1.90 Å
O ×4 at 0.8314 0.0000 0.0478; neighbours 3 Mn at 1.90 Å
O ×4 at 0.7293 0.5000 0.2489; neighbours 1 Fe at 1.88 Å, 2 Mn at 1.90 Å
O ×8 at 0.6068 0.7776 0.0473; neighbours 1 Fe at 1.89 Å, 2 Mn at 1.90 Å
O ×4 at 0.7471 0.0000 0.2432; neighbours 1 Fe at 1.89 Å, 2 Mn at 1.90 Å
O ×4 at 0.8485 0.5000 0.0421; neighbours 1 Fe at 1.89 Å, 2 Mn at 1.90 Å
Volume 318.4 Å³ per formula unit, formation energy -4542 kJ/mol

### Cd2Nb2O7
Space group R3m (No. 160), 66 atoms in the conventional cell
Cell: a = 7.182 Å, c = 17.678 Å
Nb ×9 at 0.5069 0.4931 0.8454; neighbours 7 O at 1.94–2.13 Å
Nb ×3 at 0.6667 0.3333 0.6825; neighbours 7 O at 1.88–2.28 Å
Cd ×9 at 0.1610 0.8390 0.6839; neighbours 6 O at 2.16–2.53 Å
Cd ×3 at 0.0000 0.0000 0.8509; neighbours 7 O at 2.14–2.58 Å
O ×9 at 0.8189 0.1811 0.8878; neighbours 2 Nb at 2.08 Å, 2 Cd at 2.29–2.35 Å
O ×9 at 0.2063 0.7937 0.8382; neighbours 2 Nb at 1.94 Å, 1 Cd at 2.58 Å
O ×9 at 0.0039 0.5019 0.7331; neighbours 2 Nb at 1.99–2.28 Å, 2 Cd at 2.27 Å
O ×3 at 0.6667 0.3333 0.8019; neighbours 4 Nb at 2.11–2.13 Å
O ×3 at 0.0000 0.0000 0.7298; neighbours 4 Cd at 2.14–2.16 Å
O ×9 at 0.0765 0.5382 0.9601; neighbours 2 Nb at 1.88–2.10 Å, 2 Cd at 2.53 Å
Volume 131.6 Å³ per formula unit, formation energy -2437 kJ/mol

Na5Mg2Zn2PS5O24
Space group P1 (No. 1), 117 atoms in the conventional cell
Cell: a = 8.730 Å, b = 8.731 Å, c = 21.501 Å, α = 89.93 °, β = 89.87 °, γ = 60.01 °
Na: neighbours 6 to 8 O at 2.27–3.05 Å
Mg: neighbours 6 O at 1.98–2.20 Å
Zn: neighbours 6 O at 1.93–2.29 Å
P: neighbours 4 O at 1.52–1.56 Å
S: neighbours 4 O at 1.45–1.49 Å
O: neighbours 0 to 1 P at 1.52–1.56 Å, 0 to 1 Zn at 1.93–2.29 Å, 0 to 3 Na at 2.27–3.05 Å, 0 to 1 S at 1.45–1.49 Å, 0 to 1 Mg at 1.98–2.20 Å
Volume 473.1 Å³ per formula unit, formation energy -8000 kJ/mol

Be2PdPt
Space group Fm-3m (No. 225), 16 atoms in the conventional cell
Cell: a = 5.608 Å
Be ×8 at 0.2500 0.7500 0.2500
Pd ×4 at 0.0000 0.5000 0.0000
Pt ×4 at 0.5000 0.5000 0.0000
Volume 44.1 Å³ per formula unit, formation energy -271 kJ/mol
Same arrangement of atoms: BaCaHg2, CaTmZn2, Mg2PrHo, MgScHg2

Dy2AlGe2
Space group P4/mbm (No. 127), 10 atoms in the conventional cell
Cell: a = 6.944 Å, c = 4.286 Å
Dy ×4 at 0.8238 0.3238 0.5000
Al ×2 at 0.0000 0.0000 0.0000
Ge ×4 at 0.3715 0.8715 0.0000
Volume 103.3 Å³ per formula unit, formation energy -401 kJ/mol
Same arrangement of atoms: MgGd2Si2, Yb2AlSi2, Yb2InGe2, MgNd2Si2

LiCrGe2O6
Space group C2/c (No. 15), 40 atoms in the conventional cell
Cell: a = 10.052 Å, b = 8.559 Å, c = 5.468 Å, β = 110.99 °
Li ×4 at 0.0000 0.7241 0.7500
Cr ×4 at 0.0000 0.0855 0.7500
Ge ×8 at 0.7908 0.4046 0.7513
O ×8 at 0.6040 0.4096 0.6417
O ×8 at 0.8579 0.2191 0.7913
O ×8 at 0.8621 0.5281 0.5759
Volume 109.8 Å³ per formula unit, formation energy -2079 kJ/mol